Lowest-energy products of mixtures of solids, 0 K (calculated, from a machine-learned potential)

2 RuBr3 + 3 Ca -> 2 Ru + 3 CaBr2   −1739 ± 20 kJ/mol
2 AcBr3 + 3 Ba -> 2 Ac + 3 BaBr2   −402 ± 20 kJ/mol
MgTe + Ag: no products of lower energy found
AgBr + Pd: no products of lower energy found
Sc2Se3 + 2 Er -> Sc + 2 ErSe + ScSe   −167 ± 30 kJ/mol
SbF5 + NdF3: no products of lower energy found
HfSe2 + Hg: no products of lower energy found
RuSe2 + Bi: no products of lower energy found
3 TiBr4 + 4 Nd -> 3 Ti + 4 NdBr3   −1549 ± 40 kJ/mol
SiSe2 + SrSe: no products of lower energy found

---

2 RuBr3 + 3 Ba = 2 Ru + 3 BaBr2   -20.38 ± 0.2 eV
Co2S3 + Gd2S3: no products of lower energy found
K2Se + Pr2Se3: no products of lower energy found
2 Sb2Se3 + 3 Mo = 4 Sb + 3 MoSe2   -4.09 ± 0.5 eV
SrCl2 + Na: no products of lower energy found
6 NbCl5 + 7 Co = 7 CoCl2 + 2 Nb3Cl8   -5.88 ± 0.8 eV
FeBr2 + Au: no products of lower energy found
KI + Lu: no products of lower energy found

---

RuBr3 + LaBr3: no products of lower energy found
3 PaCl5 + 5 Ac -> 3 Pa + 5 AcCl3   -473 ± 10 kcal/mol
3 Rb2O + Ce2O3 -> 2 Rb + 2 Rb2CeO3   -63 ± 6 kcal/mol
3 PF5 + 5 Sc -> 3 P + 5 ScF3   -812 ± 10 kcal/mol

---

RuBr3 + Bi → Ru + BiBr3   -122 ± 10 kJ/mol
Ce2Se3 + PdSe: no products of lower energy found
3 OsCl4 + 4 V → 3 Os + 4 VCl3   -1639 ± 40 kJ/mol

---

2 RuBr3 + 3 Hg = 2 Ru + 3 HgBr2
Formation energies (kcal/mol): RuBr3 -33; Hg 0; Ru 0; HgBr2 -39.
ΔE = 2×(0) + 3×(-39) − 2×(-33) − 3×(0) = -51 ± 5 kcal/mol

HfO2 + Th = Hf + ThO2
Formation energies (kcal/mol): HfO2 -268; Th 0; Hf 0; ThO2 -295.
ΔE = 1×(0) + 1×(-295) − 1×(-268) − 1×(0) = -27 ± 1.8 kcal/mol

DyBr3 + GdBr3: no products of lower energy found

Yb2S3 + Pt = PtS + 2 YbS
Formation energies (kcal/mol): Yb2S3 -236; Pt 0; PtS -19; YbS -110.
ΔE = 1×(-19) + 2×(-110) − 1×(-236) − 1×(0) = -3 ± 5 kcal/mol

---

Polymorphs of RuBr3 (±0.6 kcal/mol)

a) P-62m, 104.2 Å³ per formula unit, relative energy 0.0 kcal/mol
   Ru: 6 Br at 2.46–2.51 Å, 1 Ru at 2.67 Å
   Br: 2 Ru at 2.46 Å
   Br: 2 Ru at 2.51 Å

b) Pmmn, 104.1 Å³ per formula unit, relative energy 0.0 kcal/mol
   Ru: 6 Br at 2.46–2.51 Å, 1 Ru at 2.67 Å
   Br: 2 Ru at 2.51 Å
   Br: 2 Ru at 2.46 Å
   Br: 2 Ru at 2.51 Å
   Br: 2 Ru at 2.46 Å

---

Lowest-energy products of mixtures of solids, 0 K

RuBr3 + Tm = Ru + TmBr3   −640 ± 10 kJ/mol
BaBr2 + SmBr3: no products of lower energy found
3 SnSe + 2 Al = 3 Sn + Al2Se3   −222 ± 30 kJ/mol
YCl3 + Mn: no products of lower energy found
KCl + 2 GaCl3 = KGa2Cl7   −76 ± 7 kJ/mol
SbI3 + Lu = Sb + LuI3   −431 ± 10 kJ/mol
2 RhF3 + 3 Co = 2 Rh + 3 CoF2   −752 ± 20 kJ/mol
TlBr3 + Ni = NiBr2 + TlBr   −169 ± 10 kJ/mol
GdN + La: no products of lower energy found
MoCl4 + WCl6: no products of lower energy found

---

RuBr3 + ZrBr4: no products of lower energy found
YBr3 + Ce -> Y + CeBr3   -31 ± 10 kJ/mol
In2S3 + B2S3: no products of lower energy found
Dy2Te3 + Gd -> 2 DyTe + GdTe   -113 ± 20 kJ/mol

---

2 RuBr3 + 3 Fe -> 2 Ru + 3 FeBr2   -426 ± 20 kJ/mol
PmN + Mg3N2: no products of lower energy found
MoO2 + Nb2O5: no products of lower energy found

---

Crystal structures (±5 kJ/mol per atom)

Y5RuBr9
Space group I4_1/a (No. 88), 240 atoms in the conventional cell, origin choice 2
Cell: a = 12.646 Å, c = 44.847 Å
Y ×16 at 0.0461 0.9252 0.0943; neighbours 5 Br at 2.85–3.08 Å
Y ×16 at 0.8330 0.3026 0.0903; neighbours 3 Br at 2.94–2.98 Å
Y ×16 at 0.2264 0.9894 0.9041; neighbours 5 Br at 2.87–2.96 Å
Y ×16 at 0.9542 0.1069 0.0384; neighbours 5 Br at 2.85–3.08 Å
Y ×16 at 0.5484 0.9016 0.0336; neighbours 6 Br at 2.70–2.85 Å
Ru ×16 at 0.9599 0.1232 0.0986; neighbours 3 Ru at 3.35 Å
Br ×16 at 0.2505 0.9972 0.9684; neighbours 3 Y at 2.85–2.92 Å
Br ×16 at 0.8591 0.7994 0.0922; neighbours 3 Y at 2.85–3.08 Å
Br ×16 at 0.0554 0.9081 0.0301; neighbours 3 Y at 2.85–3.08 Å
Br ×16 at 0.6304 0.1891 0.0928; neighbours 3 Y at 2.88–2.94 Å
Br ×16 at 0.8447 0.7992 0.9759; neighbours 3 Y at 2.87–2.98 Å
Br ×16 at 0.2663 0.9841 0.0916; neighbours 3 Y at 2.87–2.98 Å
Br ×16 at 0.4325 0.5994 0.0936; neighbours 2 Y at 2.70–2.96 Å
Br ×16 at 0.4444 0.0939 0.0293; neighbours 2 Y at 2.77–2.82 Å
Br ×16 at 0.3567 0.7970 0.0307; neighbours 2 Y at 2.76–2.79 Å
Volume 448.3 Å³ per formula unit, formation energy -2628 kJ/mol

---

Ba2MgCd
Space group P4/mmm (No. 123), 4 atoms in the conventional cell
Cell: a = 6.005 Å, c = 4.257 Å
Ba ×2 at 0.0000 0.5000 0.0000; neighbours 4 Mg at 3.68 Å, 4 Cd at 3.68 Å, 6 Ba at 4.25 Å
Mg ×1 at 0.5000 0.5000 0.5000; neighbours 8 Ba at 3.68 Å
Cd ×1 at 0.0000 0.0000 0.5000; neighbours 8 Ba at 3.68 Å
Volume 153.5 Å³ per formula unit, formation energy -72 kJ/mol

---

La4FeSb2Se10
Space group Pbcm (No. 57), 68 atoms in the conventional cell
Cell: a = 15.570 Å, b = 7.874 Å, c = 13.785 Å
La ×4 at 0.5659 0.1313 0.7500; neighbours 8 Se at 3.03–3.21 Å
La ×4 at 0.1887 0.3741 0.7500; neighbours 8 Se at 3.00–3.18 Å
La ×4 at 0.8761 0.2500 0.5000; neighbours 10 Se at 3.20–3.45 Å
La ×4 at 0.3738 0.2500 0.5000; neighbours 10 Se at 3.19–3.45 Å
Fe ×4 at 0.6232 0.2500 0.5000; neighbours 4 Se at 2.41 Å
Sb ×4 at 0.7159 0.4521 0.7500; neighbours 4 Se at 2.60–2.91 Å
Sb ×4 at 0.0330 0.0470 0.7500; neighbours 4 Se at 2.60–2.96 Å
Se ×8 at 0.0452 0.4181 0.6008; neighbours 1 Sb at 2.60 Å, 3 La at 3.06–3.26 Å
Se ×4 at 0.8752 0.2577 0.7500; neighbours 3 Sb at 2.69–2.96 Å, 3 La at 3.18–3.45 Å
Se ×8 at 0.5346 0.4199 0.6058; neighbours 1 Fe at 2.41 Å, 4 La at 3.03–3.30 Å
Se ×8 at 0.2064 0.0861 0.6018; neighbours 1 Sb at 2.60 Å, 3 La at 3.06–3.26 Å
Se ×8 at 0.7116 0.0749 0.6032; neighbours 1 Fe at 2.41 Å, 4 La at 3.00–3.24 Å
Se ×4 at 0.6258 0.7414 0.7500; neighbours 1 Sb at 2.68 Å, 5 La at 3.07–3.45 Å
Volume 422.5 Å³ per formula unit, formation energy -2441 kJ/mol

---

AlBi2O4
Space group P4/n (No. 85), 28 atoms in the conventional cell, origin choice 2
Cell: a = 8.155 Å, c = 6.451 Å
Al ×2 at 0.2500 0.2500 0.0354; neighbours 4 O at 1.91 Å
Al ×2 at 0.7500 0.7500 0.3820; neighbours 4 O at 1.89 Å
Bi ×8 at 0.9336 0.4094 0.2658; neighbours 6 O at 2.09–2.86 Å
O ×8 at 0.8392 0.5456 0.8744; neighbours 1 Al at 1.91 Å, 3 Bi at 2.09–2.86 Å
O ×8 at 0.1514 0.0455 0.5599; neighbours 1 Al at 1.89 Å, 3 Bi at 2.16–2.79 Å
Volume 107.3 Å³ per formula unit, formation energy -1079 kJ/mol

---

NaBaGdWO6
Space group F-43m (No. 216), 40 atoms in the conventional cell
Cell: a = 8.330 Å
Ba ×4 at 0.7500 0.2500 0.7500; neighbours 12 O at 2.95 Å
Na ×4 at 0.7500 0.2500 0.2500; neighbours 12 O at 2.95 Å
Gd ×4 at 0.0000 0.0000 0.5000; neighbours 6 O at 2.25 Å
W ×4 at 0.5000 0.5000 0.0000; neighbours 6 O at 1.92 Å
O ×24 at 0.2700 0.5000 0.0000; neighbours 1 W at 1.92 Å, 1 Gd at 2.25 Å, 2 Na at 2.95 Å, 2 Ba at 2.95 Å
Volume 144.5 Å³ per formula unit, formation energy -2790 kJ/mol

---

LiV3O8
Space group P-1 (No. 2), 24 atoms in the conventional cell
Cell: a = 3.589 Å, b = 6.547 Å, c = 11.707 Å, α = 75.52 °, β = 90.00 °, γ = 89.84 °
Li ×2 at 0.3174 0.1826 0.3120; neighbours 4 O at 1.98–2.13 Å
V ×2 at 0.2505 0.6961 0.4619; neighbours 5 O at 1.61–1.98 Å
V ×2 at 0.2547 0.8669 0.9252; neighbours 6 O at 1.61–2.29 Å
V ×2 at 0.2118 0.7308 0.1946; neighbours 6 O at 1.61–2.21 Å
O ×2 at 0.2500 0.3917 0.5415; neighbours 3 V at 1.88–1.98 Å
O ×2 at 0.2455 0.0454 0.0704; neighbours 4 V at 1.89–2.29 Å
O ×2 at 0.2539 0.8767 0.3253; neighbours 2 V at 1.73–2.00 Å, 1 Li at 1.98 Å
O ×2 at 0.2596 0.7640 0.8136; neighbours 1 V at 1.61 Å, 1 Li at 2.08 Å
O ×2 at 0.2557 0.8284 0.5608; neighbours 1 V at 1.61 Å, 1 Li at 2.13 Å
O ×2 at 0.2570 0.6577 0.0487; neighbours 2 V at 1.73–1.89 Å
O ×2 at 0.2247 0.4969 0.2805; neighbours 1 V at 1.61 Å, 1 Li at 2.02 Å
O ×2 at 0.2571 0.1909 0.8237; neighbours 3 V at 1.76–2.16 Å
Volume 133.2 Å³ per formula unit, formation energy -2761 kJ/mol

---

LiCu4P3O12
Space group Pnma (No. 62), 80 atoms in the conventional cell
Cell: a = 5.912 Å, b = 14.248 Å, c = 10.004 Å
Li ×4 at 0.5711 0.7500 0.7316; neighbours 5 O at 1.91–2.15 Å
Cu ×8 at 0.5551 0.3658 0.8469; neighbours 4 O at 1.87–1.97 Å
Cu ×8 at 0.6428 0.4148 0.4399; neighbours 6 O at 1.91–2.46 Å
P ×4 at 0.5196 0.7500 0.4058; neighbours 4 O at 1.50–1.57 Å
P ×8 at 0.6298 0.4275 0.1349; neighbours 4 O at 1.51–1.57 Å
O ×8 at 0.5454 0.8858 0.9674; neighbours 1 P at 1.57 Å, 2 Cu at 1.91–1.97 Å
O ×8 at 0.5290 0.9877 0.2029; neighbours 1 P at 1.51 Å, 1 Cu at 1.87 Å
O ×4 at 0.5377 0.2500 0.4476; neighbours 1 P at 1.50 Å, 1 Li at 1.91 Å, 2 Cu at 2.43 Å
O ×8 at 0.5779 0.3392 0.6580; neighbours 1 P at 1.54 Å, 2 Cu at 1.93–2.46 Å
O ×8 at 0.6654 0.9531 0.5455; neighbours 1 P at 1.55 Å, 2 Cu at 1.91–2.16 Å
O ×8 at 0.6851 0.3554 0.2420; neighbours 1 P at 1.52 Å, 2 Li at 2.08–2.15 Å, 1 Cu at 2.17 Å
O ×4 at 0.7160 0.2500 0.8873; neighbours 1 P at 1.57 Å, 2 Cu at 1.95 Å
Volume 210.7 Å³ per formula unit, formation energy -3690 kJ/mol

---

BeCo2Si
Space group Fm-3m (No. 225), 16 atoms in the conventional cell
Cell: a = 5.350 Å
Be ×4 at 0.0000 0.5000 0.5000; neighbours 8 Co at 2.32 Å
Co ×8 at 0.2500 0.7500 0.7500; neighbours 4 Si at 2.32 Å, 4 Be at 2.32 Å, 6 Co at 2.67 Å
Si ×4 at 0.0000 0.0000 0.5000; neighbours 8 Co at 2.32 Å
Volume 38.3 Å³ per formula unit, formation energy -210 kJ/mol